# Ternary sulfides from MnS and sulfides of group 14 (calculated, ±15 kJ/mol)

| element | reaction | energy per formula unit of product (kJ/mol) | change in volume (%) |
| --- | --- | --- | --- |
| Si | SiS2 + 2 MnS → Mn2SiS4 | −33 | 0.7 |
| Ge | GeS2 + 2 MnS → Mn2GeS4 | −29 | 1.3 |
| Sn | SnS2 + 2 MnS → Mn2SnS4 | −10 | 2.1 |

---

# Ternary sulfides from HfS2 and sulfides of the lanthanides (±4 kcal/mol)

| element | reaction | reaction energy per formula unit formed (kcal/mol) |
| --- | --- | --- |
| La | La2S3 + HfS2 ⟶ La2HfS5 | -12 |
| Ce | Ce2S3 + HfS2 ⟶ Ce2HfS5 | -11 |
| Pr | Pr2S3 + HfS2 ⟶ Pr2HfS5 | -10 |
| Nd | Nd2S3 + HfS2 ⟶ Nd2HfS5 | -10 |
| Sm | Sm2S3 + HfS2 ⟶ Sm2HfS5 | -8 |
| Gd | Gd2S3 + HfS2 ⟶ Gd2HfS5 | -6 |
| Tb | Tb2S3 + HfS2 ⟶ Tb2HfS5 | -5 |
| Dy | Dy2S3 + HfS2 ⟶ Dy2HfS5 | -5 |
| Ho | Ho2S3 + HfS2 ⟶ Ho2HfS5 | -4 |
| Er | Er2S3 + HfS2 ⟶ Er2HfS5 | -3 |